## Isostructural Cu2GeM3, M = S, Se and Te, Cc (No. 9) (computed, ±0.7 kcal/mol per atom)

- Cu2GeS3: a 6.408 Å, b 11.253 Å, c 6.397 Å, β 108.5 °, volume per formula unit 109.4 Å³, shortest distance from M 2.18 Å, formation energy from the elements -64 kcal/mol
- Cu2GeSe3: a 6.735 Å, b 11.818 Å, c 6.749 Å, β 108.5 °, volume per formula unit 127.3 Å³, shortest distance from M 2.33 Å, formation energy from the elements -49 kcal/mol
- Cu2GeTe3: a 7.252 Å, b 12.637 Å, c 7.271 Å, β 109.0 °, volume per formula unit 157.5 Å³, shortest distance from M 2.54 Å, formation energy from the elements -21 kcal/mol

* * *

## Isostructural Cu2GS3, G = Si, Ge and Sn, Fdd2 (No. 43) (±0.03 eV per atom)

- Cu2SiS3: a 7.398 Å, b 22.345 Å, c 10.165 Å, G–S distance 2.07 Å, formation energy -3.66 eV per formula unit
- Cu2GeS3: a 7.475 Å, b 22.504 Å, c 10.405 Å, G–S distance 2.18 Å, formation energy -2.75 eV per formula unit
- Cu2SnS3: a 7.653 Å, b 22.980 Å, c 10.833 Å, G–S distance 2.37 Å, formation energy -2.79 eV per formula unit

* * *

## Isostructural Cu2XTe3, X = Si, Ge and Sn, Cc (No. 9) (±0.7 kcal/mol per atom)

compound,a (Å),b (Å),c (Å),β (°),volume per formula unit (Å³),X–Te distance (Å),formation energy from the elements (kcal/mol)
Cu2SiTe3,7.179,12.571,7.173,108.5,153.4,2.48,-22
Cu2GeTe3,7.252,12.637,7.271,109.0,157.5,2.57,-21
Cu2SnTe3,7.444,12.871,7.457,109.5,168.4,2.73,-29